Crystal structures of Mg6CeY (computed, ±5 kJ/mol)

A) P-6m2, 204.1 Å³ per formula unit, energy above the lowest 0.0 kJ/mol; a = 6.737 Å, c = 5.194 Å
   Ce (0.000, 0.000, 0.500): 12 Mg at 3.28–3.37 Å, 6 Y at 4.68 Å
   Y (0.667, 0.333, 0.000): 12 Mg at 3.27–3.37 Å, 6 Ce at 4.68 Å
   Mg (0.657, 0.828, 0.000): 8 Mg at 3.21–3.47 Å, 2 Ce at 3.28 Å, 2 Y at 3.37 Å
   Mg (0.007, 0.504, 0.500): 8 Mg at 3.21–3.44 Å, 2 Y at 3.27 Å, 2 Ce at 3.37 Å
B) Cmmm, 207.6 Å³ per formula unit, energy above the lowest 17.0 kJ/mol; a = 9.392 Å, b = 9.422 Å, c = 4.693 Å
   Ce (0.500, 0.000, 0.500): 12 Mg at 3.33–3.35 Å, 2 Ce at 4.69 Å, 4 Y at 4.70 Å
   Y (0.000, 0.000, 0.500): 12 Mg at 3.29–3.33 Å, 2 Y at 4.69 Å, 4 Ce at 4.70 Å
   Mg (0.250, 0.750, 0.500): 8 Mg at 3.32 Å, 2 Y at 3.33 Å, 2 Ce at 3.33 Å
   Mg (0.500, 0.746, 0.000): 8 Mg at 3.28–3.38 Å, 2 Y at 3.30 Å, 2 Ce at 3.35 Å
   Mg (0.246, 0.000, 0.000): 8 Mg at 3.28–3.38 Å, 2 Y at 3.29 Å, 2 Ce at 3.34 Å

Crystal structures of Mg6CeZn (±1.2 kcal/mol)

1) Pm, 189.8 Å³ per formula unit, relative energy 2.6 kcal/mol; a = 6.322 Å, b = 4.884 Å, c = 6.498 Å, β = 108.9 °
   Ce (0.643, 0.500, 0.905): 12 Mg at 3.16–4.13 Å, 2 Zn at 3.17 Å, 2 Ce at 4.88 Å
   Mg (0.846, 0.000, 0.684): 6 Mg at 2.94–3.26 Å, 1 Zn at 3.22 Å, 2 Ce at 3.30 Å
   Mg (0.325, 0.000, 0.596): 8 Mg at 3.06–3.26 Å, 1 Zn at 3.14 Å, 2 Ce at 3.38 Å
   Mg (0.364, 0.000, 0.108): 1 Zn at 3.12 Å, 8 Mg at 3.24–3.33 Å, 2 Ce at 3.51 Å
   Mg (0.674, 0.500, 0.406): 7 Mg at 3.02–3.33 Å, 2 Ce at 3.19–3.32 Å, 2 Zn at 3.25 Å
   Mg (0.150, 0.500, 0.307): 2 Zn at 2.93 Å, 8 Mg at 3.06–3.27 Å, 2 Ce at 3.41–4.13 Å
   Mg (0.119, 0.500, 0.794): 9 Mg at 2.94–3.27 Å, 2 Ce at 3.16–3.31 Å
   Zn (0.880, 0.000, 0.200): 7 Mg at 2.93–3.25 Å, 2 Ce at 3.17 Å

2) Pm, 189.6 Å³ per formula unit, relative energy 0.0 kcal/mol; a = 6.037 Å, b = 4.943 Å, c = 6.577 Å, β = 105.0 °
   Ce (0.626, 0.500, 0.409): 2 Zn at 3.08–3.27 Å, 13 Mg at 3.29–4.26 Å, 2 Ce at 4.94 Å
   Mg (0.163, 0.500, 0.798): 8 Mg at 3.02–3.21 Å, 1 Zn at 3.12 Å, 3 Ce at 3.57–4.26 Å
   Mg (0.685, 0.500, 0.924): 1 Zn at 2.86 Å, 6 Mg at 3.04–3.21 Å, 2 Ce at 3.29–3.32 Å
   Mg (0.347, 0.000, 0.088): 7 Mg at 3.11–3.30 Å, 2 Zn at 3.22 Å, 2 Ce at 3.40 Å
   Mg (0.881, 0.000, 0.222): 2 Zn at 2.78 Å, 7 Mg at 3.11–3.32 Å, 2 Ce at 3.31 Å
   Mg (0.332, 0.000, 0.583): 7 Mg at 3.11–3.30 Å, 2 Ce at 3.41 Å
   Mg (0.866, 0.000, 0.723): 9 Mg at 3.02–3.32 Å, 2 Ce at 3.30 Å
   Zn (0.100, 0.500, 0.254): 6 Mg at 2.78–3.22 Å, 2 Ce at 3.08–3.27 Å

Crystal structures of Mg6CeZr (±5 kJ/mol)

a) Amm2, 190.5 Å³ per formula unit, energy above the lowest 31.8 kJ/mol; a = 5.062 Å, b = 6.508 Å, c = 11.565 Å
   Ce (0.500, 0.500, 0.190): 2 Zr at 2.92 Å, 10 Mg at 3.15–3.48 Å, 2 Ce at 5.06 Å
   Mg (0.000, 0.753, 0.073): 8 Mg at 3.05–3.34 Å, 2 Zr at 3.25–3.39 Å, 2 Ce at 3.31 Å
   Mg (0.000, 0.000, 0.327): 10 Mg at 3.12–3.34 Å, 2 Zr at 3.26 Å
   Mg (0.500, 0.259, 0.426): 8 Mg at 3.05–3.42 Å, 2 Ce at 3.15–3.48 Å, 2 Zr at 3.24 Å
   Mg (0.500, 0.000, 0.169): 10 Mg at 3.12–3.42 Å, 2 Ce at 3.26 Å
   Zr (0.000, 0.500, 0.315): 2 Ce at 2.92 Å, 10 Mg at 3.24–3.39 Å
b) P2/m, 189.1 Å³ per formula unit, energy above the lowest 0.0 kJ/mol; a = 6.126 Å, b = 4.893 Å, c = 6.513 Å, β = 104.3 °
   Ce (0.000, 0.000, 0.500): 2 Zr at 3.06 Å, 12 Mg at 3.27–3.87 Å, 2 Ce at 4.89 Å
   Mg (0.740, 0.000, 0.984): 8 Mg at 2.98–3.49 Å, 1 Zr at 3.13 Å, 2 Ce at 3.34–3.87 Å
   Mg (0.652, 0.500, 0.246): 8 Mg at 2.99–3.49 Å, 2 Zr at 3.22 Å, 2 Ce at 3.40 Å
   Mg (0.162, 0.500, 0.239): 6 Mg at 2.98–3.26 Å, 2 Ce at 3.27 Å, 2 Zr at 3.38 Å
   Zr (0.500, 0.000, 0.500): 2 Ce at 3.06 Å, 10 Mg at 3.13–3.38 Å